# Relaxed crystal structures (computed, machine-learned potential, ±0.05 eV/atom)

KCaSmWO6
Space group F-43m (No. 216), 40 atoms in the conventional cell
Cell: a = 8.316 Å
K ×4; neighbours 12 O at 2.95 Å
Ca ×4; neighbours 12 O at 2.95 Å
Sm ×4; neighbours 6 O at 2.25 Å
W ×4; neighbours 6 O at 1.91 Å
O ×24; neighbours 1 W at 1.91 Å, 1 Sm at 2.25 Å, 2 K at 2.95 Å, 2 Ca at 2.95 Å
Volume 143.8 Å³ per formula unit, formation energy −2.797 eV/atom
Same arrangement of atoms: NaSrTbMnO6, NaSrTbSeO6, PrEuHfVO6, SrInNbVO6

NaYNb3SiP5O24
Space group P1 (No. 1), 105 atoms in the conventional cell
Cell: a = 8.723 Å, b = 8.724 Å, c = 22.514 Å, α = 90.02 °, β = 90.16 °, γ = 119.95 °
Na: neighbours 6 to 7 O at 2.35–3.00 Å
Y: neighbours 6 O at 2.16–2.27 Å
Nb: neighbours 6 O at 1.86–2.07 Å
Si: neighbours 4 O at 1.56–1.64 Å
P: neighbours 4 O at 1.49–1.57 Å
O: neighbours 0 to 1 P at 1.49–1.57 Å, 0 to 1 Nb at 1.86–2.07 Å, 0 to 1 Si at 1.56–1.64 Å, 0 to 1 Y at 2.16–2.27 Å, 0 to 1 Na at 2.35–3.00 Å
Volume 494.8 Å³ per formula unit, formation energy −2.823 eV/atom

SrCaMnTiO6
Space group P2_1 (No. 4), 20 atoms in the conventional cell
Cell: a = 5.384 Å, b = 5.369 Å, c = 7.589 Å, β = 90.04 °
Sr ×2; neighbours 12 O at 2.50–2.99 Å
Ca ×2; neighbours 12 O at 2.41–2.98 Å
Ti ×2; neighbours 6 O at 1.91–1.97 Å
Mn ×2; neighbours 6 O at 1.87–1.91 Å
O ×2; neighbours 1 Mn at 1.91 Å, 1 Ti at 1.97 Å, 4 Sr at 2.50–2.89 Å
O ×2; neighbours 1 Mn at 1.87 Å, 1 Ti at 1.91 Å, 4 Ca at 2.41–2.98 Å
O ×2; neighbours 1 Mn at 1.88 Å, 1 Ti at 1.94 Å, 2 Sr at 2.51–2.67 Å, 2 Ca at 2.65–2.94 Å
O ×2; neighbours 1 Mn at 1.89 Å, 1 Ti at 1.96 Å, 2 Ca at 2.46–2.59 Å, 2 Sr at 2.74–2.99 Å
O ×2; neighbours 1 Mn at 1.90 Å, 1 Ti at 1.94 Å, 2 Ca at 2.47–2.58 Å, 2 Sr at 2.75–2.98 Å
O ×2; neighbours 1 Mn at 1.89 Å, 1 Ti at 1.92 Å, 2 Sr at 2.51–2.67 Å, 2 Ca at 2.64–2.93 Å
Volume 109.7 Å³ per formula unit, formation energy −3.003 eV/atom

NaSc2Ti2P3S3O24
Space group P1 (No. 1), 105 atoms in the conventional cell
Cell: a = 8.559 Å, b = 8.565 Å, c = 22.098 Å, α = 90.32 °, β = 90.02 °, γ = 119.97 °
Na: neighbours 6 O at 2.34–2.65 Å
Sc: neighbours 6 O at 1.97–2.19 Å
Ti: neighbours 6 O at 1.79–2.09 Å
P: neighbours 4 O at 1.49–1.58 Å
S: neighbours 4 O at 1.45–1.49 Å
O: neighbours 0 to 1 P at 1.49–1.58 Å, 0 to 1 Ti at 1.79–2.09 Å, 0 to 1 S at 1.45–1.49 Å, 0 to 1 Sc at 1.97–2.19 Å, 0 to 1 Na at 2.34–2.65 Å
Volume 467.8 Å³ per formula unit, formation energy −2.582 eV/atom

EuRu4B4
Space group I4_1/acd (No. 142), 72 atoms in the conventional cell
Cell: a = 7.444 Å, c = 15.050 Å
Eu ×8; neighbours 12 Ru at 2.91–3.20 Å, 12 B at 2.96–3.19 Å
B ×32; neighbours 1 B at 1.80 Å, 5 Ru at 2.13–2.28 Å, 3 Eu at 2.96–3.19 Å
Ru ×32; neighbours 5 B at 2.13–2.28 Å, 6 Ru at 2.71–3.11 Å, 3 Eu at 2.91–3.20 Å
Volume 104.3 Å³ per formula unit, formation energy −0.335 eV/atom
Same arrangement of atoms: YbRu4B4, LuRu4B4, TbRu4B4, YRu4B4

K3SnSe3
Space group P2_1/c (No. 14), 28 atoms in the conventional cell
Cell: a = 8.996 Å, b = 12.687 Å, c = 8.839 Å, β = 115.69 °
K ×4; neighbours 6 Se at 3.32–3.50 Å
K ×4; neighbours 6 Se at 3.22–3.76 Å
K ×4; neighbours 7 Se at 3.22–3.90 Å
Sn ×4; neighbours 3 Se at 2.51 Å, 1 Sn at 2.78 Å
Se ×4; neighbours 1 Sn at 2.51 Å, 6 K at 3.22–3.90 Å
Se ×4; neighbours 1 Sn at 2.51 Å, 7 K at 3.32–3.77 Å
Se ×4; neighbours 1 Sn at 2.52 Å, 6 K at 3.28–3.64 Å
Volume 227.3 Å³ per formula unit, formation energy −1.167 eV/atom